# Polymorphs of BF3 (calculated, ±0.6 kcal/mol)

1) P2_1/c, 54.6 Å³ per formula unit, energy above the lowest 0.0 kcal/mol; a = 4.609 Å, b = 13.736 Å, c = 7.226 Å, β = 107.5 °
   B: 3 F at 1.30 Å
   F: 1 B at 1.30 Å
2) P-1, 54.3 Å³ per formula unit, energy above the lowest 0.0 kcal/mol; a = 4.589 Å, b = 7.221 Å, c = 13.768 Å, α = 85.9 °, β = 88.8 °, γ = 72.6 °
   B: 3 F at 1.30 Å
   F: 1 B at 1.30 Å